# Crystal structures of Li8CoNi9O20 (computed, ±7 meV/atom)

a) Pm, 330.2 Å³ per formula unit, energy above the lowest 0 meV/atom; a = 11.388 Å, b = 2.780 Å, c = 21.003 Å, β = 96.8 °
   Li: 5 to 6 O at 1.89–2.40 Å
   Co: 6 O at 1.88–1.92 Å
   Ni: 6 O at 1.84–2.15 Å
   O: 1 to 3 Ni at 1.84–2.15 Å, 1 to 3 Li at 1.89–2.40 Å, 0 to 2 Co at 1.88–1.92 Å

b) Pm, 329.9 Å³ per formula unit, energy above the lowest 7 meV/atom; a = 11.379 Å, b = 2.771 Å, c = 21.076 Å, β = 96.9 °
   Li: 5 to 6 O at 1.89–2.39 Å
   Co: 6 O at 1.86–1.94 Å
   Ni: 6 O at 1.85–2.18 Å
   O: 0 to 2 Co at 1.86–1.94 Å, 1 to 3 Li at 1.89–2.39 Å, 1 to 3 Ni at 1.85–2.18 Å


# Crystal structures of Li8CoO4F2 (±10 kJ/mol)

a) Cmc2_1, 140.7 Å³ per formula unit, relative energy 31.7 kJ/mol; a = 9.468 Å, b = 5.595 Å, c = 10.628 Å
   Li: 2 to 4 O at 1.84–2.04 Å, 0 to 2 F at 1.91–2.04 Å
   Co: 2 O at 1.84–1.92 Å, 2 F at 2.03 Å
   O: 0 to 1 Co at 1.84–1.92 Å, 4 to 7 Li at 1.84–2.04 Å
   F: 4 Li at 1.91–2.04 Å, 1 Co at 2.03 Å
b) P-1, 129.4 Å³ per formula unit, relative energy 0.0 kJ/mol; a = 5.372 Å, b = 5.389 Å, c = 10.592 Å, α = 77.1 °, β = 75.5 °, γ = 61.4 °
   Li: 2 to 4 O at 1.84–2.30 Å, 0 to 2 F at 1.81–2.32 Å
   Co: 4 O at 2.02–2.14 Å, 2 F at 2.26–2.39 Å
   O: 5 to 6 Li at 1.84–2.30 Å, 1 Co at 2.02–2.14 Å
   F: 4 to 5 Li at 1.81–2.32 Å, 1 Co at 2.26–2.39 Å
c) P-1, 128.2 Å³ per formula unit, relative energy 4.6 kJ/mol; a = 5.359 Å, b = 5.412 Å, c = 5.912 Å, α = 63.9 °, β = 63.8 °, γ = 60.4 °
   Li: 2 to 4 O at 1.86–2.34 Å, 0 to 2 F at 1.86–1.94 Å
   Co: 4 O at 2.08 Å, 2 F at 2.31 Å
   O: 6 Li at 1.86–2.34 Å, 1 Co at 2.08 Å
   F: 4 Li at 1.86–1.94 Å, 1 Co at 2.31 Å


# Crystal structures of Li8Fe5O10 (±15 kJ/mol)

1) P1, 245.3 Å³ per formula unit, relative energy 0.5 kJ/mol
   Li: 4 O at 1.86–2.05 Å
   Fe: 4 O at 1.84–2.03 Å
   O: 3 to 4 Li at 1.86–2.05 Å, 2 Fe at 1.84–2.03 Å

2) P-1, 245.4 Å³ per formula unit, relative energy 0.0 kJ/mol
   Li: 4 O at 1.88–2.06 Å
   Fe: 4 O at 1.83–2.03 Å
   O: 2 Fe at 1.83–2.03 Å, 3 to 4 Li at 1.88–2.06 Å

3) Cm, 241.1 Å³ per formula unit, relative energy 53.9 kJ/mol
   Li: 4 O at 1.86–2.15 Å
   Fe: 4 O at 1.79–2.06 Å
   O: 2 Fe at 1.79–2.06 Å, 2 to 4 Li at 1.86–2.15 Å

4) P-1, 245.4 Å³ per formula unit, relative energy 1.5 kJ/mol
   Li: 4 O at 1.85–2.05 Å
   Fe: 4 O at 1.83–2.04 Å
   O: 3 to 4 Li at 1.85–2.05 Å, 2 Fe at 1.83–2.04 Å


# Crystal structures of Li8Fe7O15 (±7 meV/atom)

a) Cm, 254.5 Å³ per formula unit, relative energy 17 meV/atom
   Li: 6 O at 1.91–2.22 Å
   Fe: 6 O at 1.84–2.18 Å
   O: 2 to 4 Li at 1.91–2.22 Å, 2 to 4 Fe at 1.84–2.18 Å

b) C2/m, 257.2 Å³ per formula unit, relative energy 0 meV/atom
   Li: 6 O at 1.98–2.32 Å
   Fe: 6 O at 1.88–2.13 Å
   O: 2 to 4 Fe at 1.88–2.13 Å, 2 to 4 Li at 1.98–2.32 Å


# Crystal structures of Li8Fe7P8O32

a) Pc, 565.9 Å³ per formula unit, energy above the lowest 2 meV/atom; a = 10.158 Å, b = 9.364 Å, c = 15.621 Å, β = 130.4 °
   Li: 5 to 6 O at 1.89–2.48 Å
   Fe: 6 O at 1.94–2.41 Å
   P: 4 O at 1.49–1.59 Å
   O: 1 P at 1.49–1.59 Å, 0 to 2 Fe at 1.94–2.41 Å, 1 to 2 Li at 1.89–2.48 Å
b) Cm, 563.2 Å³ per formula unit, energy above the lowest 0 meV/atom; a = 9.362 Å, b = 11.863 Å, c = 11.127 Å, β = 114.3 °
   Li: 6 O at 1.95–2.36 Å
   Fe: 6 O at 1.96–2.25 Å
   P: 4 O at 1.48–1.58 Å
   O: 1 P at 1.48–1.58 Å, 1 to 2 Li at 1.95–2.36 Å, 0 to 2 Fe at 1.96–2.25 Å


# Crystal structures of Li8FeO5F (±10 kJ/mol)

1) P1, 126.9 Å³ per formula unit, energy above the lowest 27.2 kJ/mol; a = 5.282 Å, b = 5.330 Å, c = 5.791 Å, α = 91.0 °, β = 115.3 °, γ = 116.8 °
   Li: 3 to 4 O at 1.84–2.29 Å, 0 to 1 F at 1.86–2.24 Å
   Fe: 5 O at 1.94–2.07 Å
   O: 5 to 6 Li at 1.84–2.29 Å, 1 Fe at 1.94–2.07 Å
   F: 5 Li at 1.86–2.24 Å

2) P6_3, 141.0 Å³ per formula unit, energy above the lowest 0.0 kJ/mol; a = 5.510 Å, c = 10.725 Å
   Li: 3 to 4 O at 1.87–2.19 Å, 0 to 1 F at 1.99–2.17 Å
   Fe: 4 O at 1.85–1.95 Å
   O: 0 to 1 Fe at 1.85–1.95 Å, 4 to 7 Li at 1.87–2.19 Å
   F: 6 Li at 1.99–2.17 Å